## Relaxed crystal structures (computed, ±1.2 kcal/mol per atom)

### In3Te3Br
Space group Pnma (No. 62), 28 atoms in the conventional cell
Cell: a = 11.316 Å, b = 4.281 Å, c = 19.360 Å
In ×4 at 0.1851 0.7500 0.4853
In ×4 at 0.0593 0.7500 0.6074
In ×4 at 0.1408 0.7500 0.1350
Te ×4 at 0.2497 0.7500 0.7031
Te ×4 at 0.1496 0.7500 0.9909
Te ×4 at 0.0881 0.7500 0.3520
Br ×4 at 0.4275 0.7500 0.3276
Volume 234.5 Å³ per formula unit, formation energy -87 kcal/mol

### CH4N4O2
Space group Fdd2 (No. 43), 176 atoms in the conventional cell
Cell: a = 17.509 Å, b = 24.767 Å, c = 3.431 Å
H ×16 at 0.5992 0.5590 0.0651
H ×16 at 0.5126 0.5578 0.3132
H ×16 at 0.9485 0.6348 0.9402
H ×16 at 0.9891 0.6978 0.8252
C ×16 at 0.5512 0.6324 0.1676
N ×16 at 0.5538 0.5790 0.1740
N ×16 at 0.9907 0.6571 0.8147
N ×16 at 0.6139 0.6552 0.9949
N ×16 at 0.6201 0.7086 0.9830
O ×16 at 0.5733 0.7404 0.1346
O ×16 at 0.6773 0.7262 0.8130
Volume 93.0 Å³ per formula unit, formation energy -41 kcal/mol

### Cu2DySeO2
Space group R-3m (No. 166), 18 atoms in the conventional cell
Cell: a = 3.528 Å, c = 25.898 Å
Dy ×3 at 0.3333 0.6667 0.6667
Cu ×6 at 0.6667 0.3333 0.5537
Se ×3 at 0.0000 0.0000 0.5000
O ×6 at 0.0000 0.0000 0.7063
Volume 93.1 Å³ per formula unit, formation energy -247 kcal/mol

### Li3CrCPO7
Space group P2_1/c (No. 14), 52 atoms in the conventional cell
Cell: a = 9.437 Å, b = 6.429 Å, c = 9.683 Å, β = 116.51 °
Li ×4 at 0.6162 0.2631 0.1949
Li ×4 at 0.8030 0.0194 0.0181
Li ×4 at 0.8663 0.7596 0.8190
Cr ×4 at 0.7489 0.5342 0.9953
P ×4 at 0.9108 0.2538 0.8196
C ×4 at 0.5474 0.7336 0.1316
O ×4 at 0.5600 0.7405 0.7660
O ×4 at 0.5906 0.3037 0.9840
O ×4 at 0.6689 0.7453 0.1051
O ×4 at 0.8139 0.0649 0.8230
O ×4 at 0.8154 0.4423 0.8309
O ×4 at 0.9203 0.7540 0.0469
O ×4 at 0.9214 0.2346 0.1666
Volume 131.4 Å³ per formula unit, formation energy -678 kcal/mol

### Li2Mn3TeO8
Space group P-1 (No. 2), 14 atoms in the conventional cell
Cell: a = 5.897 Å, b = 6.015 Å, c = 6.056 Å, α = 91.02 °, β = 118.55 °, γ = 118.68 °
Li ×2 at 0.7085 0.8437 0.5794
Mn ×1 at 0.5000 0.0000 0.0000
Mn ×1 at 0.0000 0.5000 0.0000
Mn ×1 at 0.5000 0.5000 0.0000
Te ×1 at 0.0000 0.5000 0.5000
O ×2 at 0.4389 0.6985 0.1855
O ×2 at 0.4490 0.7010 0.7381
O ×2 at 0.0040 0.7337 0.7204
O ×2 at 0.9811 0.2803 0.7305
Volume 156.8 Å³ per formula unit, formation energy -620 kcal/mol

### Cs2LiTlCl6
Space group Fm-3m (No. 225), 40 atoms in the conventional cell
Cell: a = 10.255 Å
Cs ×8 at 0.2500 0.7500 0.2500
Li ×4 at 0.5000 0.5000 0.5000
Tl ×4 at 0.0000 0.5000 0.5000
Cl ×24 at 0.2499 0.5000 0.5000
Volume 269.6 Å³ per formula unit, formation energy -405 kcal/mol

* * *

## Relaxed crystal structure (±0.03 eV per atom)

### ZnMnBr4O6
Space group P1 (No. 1), 48 atoms in the conventional cell
Cell: a = 9.774 Å, b = 9.973 Å, c = 10.352 Å, α = 74.48 °, β = 85.71 °, γ = 89.09 °
Mn ×1 at 0.9725 0.4929 0.0235; neighbours 6 O at 1.65–2.02 Å
Mn ×1 at 0.5032 0.5027 0.4863; neighbours 6 O at 1.64–2.03 Å
Mn ×1 at 0.4578 0.4551 0.9809; neighbours 5 O at 1.57–1.94 Å
Mn ×1 at 0.9906 0.5534 0.5187; neighbours 5 O at 1.57–1.95 Å
Zn ×1 at 0.5417 0.8891 0.9208; neighbours 1 O at 1.97 Å, 3 Br at 2.34–2.48 Å
Zn ×1 at 0.4824 0.1063 0.1059; neighbours 2 O at 2.14–2.33 Å, 3 Br at 2.31–2.52 Å
Zn ×1 at 0.0710 0.1171 0.5597; neighbours 1 O at 1.98 Å, 3 Br at 2.34–2.51 Å
Zn ×1 at 0.9960 0.9126 0.3793; neighbours 1 O at 2.12 Å, 3 Br at 2.29–2.52 Å
Br ×1 at 0.0385 0.1254 0.7833; neighbours 1 Zn at 2.34 Å
Br ×1 at 0.9764 0.9796 0.1515; neighbours 1 Zn at 2.29 Å
Br ×1 at 0.5027 0.8634 0.7086; neighbours 1 Zn at 2.34 Å
Br ×1 at 0.5101 0.0124 0.3321; neighbours 1 Zn at 2.31 Å
Br ×1 at 0.6655 0.1000 0.9335; neighbours 2 Zn at 2.44–2.48 Å
Br ×1 at 0.3323 0.9339 0.0430; neighbours 2 Zn at 2.42–2.52 Å
Br ×1 at 0.1718 0.8921 0.5321; neighbours 2 Zn at 2.39–2.51 Å
Br ×1 at 0.8566 0.0892 0.4654; neighbours 2 Zn at 2.43–2.52 Å
Br ×1 at 0.7082 0.7435 0.5021; neighbours 2 O at 1.71–1.79 Å
Br ×1 at 0.2573 0.6049 0.3170; neighbours 2 O at 1.73–1.75 Å
Br ×1 at 0.1868 0.2615 0.9818; neighbours 2 O at 1.70–1.79 Å
Br ×1 at 0.7035 0.3774 0.1722; neighbours 2 O at 1.74–1.76 Å
Br ×1 at 0.3720 0.2192 0.4862; neighbours 2 O at 1.72–1.75 Å
Br ×1 at 0.7489 0.3444 0.6528; neighbours 2 O at 1.72 Å
Br ×1 at 0.8117 0.7631 0.0457; neighbours 2 O at 1.71–1.75 Å
Br ×1 at 0.2308 0.6760 0.8809; neighbours 2 O at 1.72 Å
O ×1 at 0.9299 0.4956 0.1818; neighbours 1 Mn at 1.67 Å
O ×1 at 0.0120 0.4777 0.8705; neighbours 1 Mn at 1.65 Å
O ×1 at 0.5050 0.4689 0.3366; neighbours 1 Mn at 1.67 Å
O ×1 at 0.5162 0.5340 0.6328; neighbours 1 Mn at 1.64 Å
O ×1 at 0.8769 0.6595 0.9433; neighbours 1 Br at 1.75 Å, 1 Mn at 1.91 Å
O ×1 at 0.1298 0.6121 0.0277; neighbours 1 Br at 1.72 Å, 1 Mn at 1.97 Å
O ×1 at 0.3943 0.3414 0.5769; neighbours 1 Br at 1.75 Å, 1 Mn at 1.92 Å
O ×1 at 0.6669 0.3814 0.5060; neighbours 1 Br at 1.72 Å, 1 Mn at 1.98 Å
O ×1 at 0.0906 0.3253 0.0961; neighbours 1 Br at 1.70 Å, 1 Mn at 2.02 Å
O ×1 at 0.8162 0.3749 0.0320; neighbours 1 Br at 1.76 Å, 1 Mn at 1.93 Å
O ×1 at 0.6292 0.6666 0.3987; neighbours 1 Br at 1.71 Å, 1 Mn at 2.03 Å
O ×1 at 0.3469 0.6212 0.4527; neighbours 1 Br at 1.75 Å, 1 Mn at 1.91 Å
O ×1 at 0.4243 0.5622 0.0693; neighbours 1 Mn at 1.60 Å
O ×1 at 0.5863 0.4945 0.8776; neighbours 1 Mn at 1.57 Å
O ×1 at 0.9799 0.4208 0.4613; neighbours 1 Mn at 1.60 Å
O ×1 at 0.1044 0.5423 0.6200; neighbours 1 Mn at 1.57 Å
O ×1 at 0.6375 0.7431 0.0499; neighbours 1 Br at 1.71 Å, 1 Zn at 1.97 Å
O ×1 at 0.3199 0.5298 0.8612; neighbours 1 Br at 1.74 Å, 1 Mn at 1.91 Å
O ×1 at 0.2073 0.2445 0.4380; neighbours 1 Br at 1.72 Å, 1 Zn at 1.98 Å
O ×1 at 0.8377 0.4955 0.6461; neighbours 1 Br at 1.73 Å, 1 Mn at 1.91 Å
O ×1 at 0.3603 0.2825 0.0180; neighbours 1 Br at 1.79 Å, 1 Mn at 1.91 Å, 1 Zn at 2.14 Å
O ×1 at 0.5552 0.3240 0.1172; neighbours 1 Br at 1.74 Å, 1 Mn at 1.94 Å, 1 Zn at 2.33 Å
O ×1 at 0.8867 0.7229 0.4616; neighbours 1 Br at 1.79 Å, 1 Mn at 1.93 Å, 1 Zn at 2.12 Å
O ×1 at 0.0980 0.6638 0.3612; neighbours 1 Br at 1.73 Å, 1 Mn at 1.95 Å
Volume 242.4 Å³ per formula unit, formation energy -5.16 eV per formula unit